Crystal structures (calculated, machine-learned potential, ±0.7 kcal/mol per atom)

### CuFeP2O8
Space group P2_1/m (No. 11), 24 atoms in the conventional cell
Cell: a = 4.861 Å, b = 5.846 Å, c = 9.950 Å, β = 95.49 °
Fe ×2 at 0.5551 0.7500 0.7936; neighbours 6 O at 1.91–2.18 Å
Cu ×2 at 0.1469 0.2500 0.6931; neighbours 4 O at 1.79–1.83 Å
P ×2 at 0.6204 0.2500 0.9003; neighbours 4 O at 1.51–1.57 Å
P ×2 at 0.0504 0.7500 0.6067; neighbours 4 O at 1.49–1.57 Å
O ×2 at 0.3456 0.7500 0.9470; neighbours 1 P at 1.51 Å, 1 Fe at 1.91 Å
O ×2 at 0.2990 0.2500 0.8642; neighbours 1 P at 1.57 Å, 1 Cu at 1.79 Å
O ×4 at 0.7425 0.0370 0.8395; neighbours 1 P at 1.53 Å, 1 Fe at 1.94 Å
O ×4 at 0.2270 0.9448 0.6807; neighbours 1 P at 1.57 Å, 1 Cu at 1.83 Å, 1 Fe at 2.18 Å
O ×2 at 0.7509 0.7500 0.6277; neighbours 1 P at 1.49 Å, 1 Fe at 1.98 Å
O ×2 at 0.9024 0.2500 0.5428; neighbours 1 P at 1.53 Å, 1 Cu at 1.82 Å
Volume 140.7 Å³ per formula unit, formation energy -525 kcal/mol

### CuFe2P3O12
Space group P-1 (No. 2), 36 atoms in the conventional cell
Cell: a = 8.139 Å, b = 8.268 Å, c = 8.424 Å, α = 116.76 °, β = 92.69 °, γ = 118.17 °
Fe ×2 at 0.1383 0.7034 0.8463; neighbours 6 O at 1.79–2.24 Å
Fe ×2 at 0.3600 0.2894 0.6461; neighbours 6 O at 1.89–2.12 Å
Cu ×1 at 0.0000 0.0000 0.0000; neighbours 6 O at 1.99–2.35 Å
Cu ×1 at 0.5000 0.0000 0.5000; neighbours 6 O at 1.97–2.38 Å
P ×2 at 0.4547 0.2077 0.2495; neighbours 4 O at 1.50–1.54 Å
P ×2 at 0.7558 0.5192 0.9667; neighbours 4 O at 1.50–1.56 Å
P ×2 at 0.0588 0.7885 0.5344; neighbours 4 O at 1.50–1.57 Å
O ×2 at 0.4984 0.5680 0.6810; neighbours 1 P at 1.50 Å, 1 Fe at 1.89 Å
O ×2 at 0.1042 0.1810 0.5012; neighbours 1 P at 1.50 Å, 1 Fe at 1.91 Å
O ×2 at 0.2555 0.0397 0.0881; neighbours 1 P at 1.54 Å, 1 Cu at 1.99 Å, 1 Fe at 2.24 Å
O ×2 at 0.3050 0.3610 0.8811; neighbours 1 P at 1.50 Å, 1 Fe at 1.94 Å
O ×2 at 0.6154 0.1802 0.1759; neighbours 1 P at 1.54 Å, 1 Fe at 1.83 Å
O ×2 at 0.4482 0.1666 0.4111; neighbours 1 P at 1.54 Å, 1 Cu at 2.02 Å, 1 Fe at 2.12 Å
O ×2 at 0.9221 0.6982 0.9441; neighbours 1 P at 1.56 Å, 1 Fe at 1.97 Å, 1 Cu at 2.07 Å
O ×2 at 0.6007 0.3379 0.7753; neighbours 1 P at 1.51 Å, 1 Fe at 1.96 Å, 1 Cu at 2.38 Å
O ×2 at 0.9749 0.4237 0.6149; neighbours 1 P at 1.50 Å, 1 Fe at 1.93 Å
O ×2 at 0.2619 0.9726 0.5637; neighbours 1 P at 1.54 Å, 1 Cu at 1.97 Å, 1 Fe at 2.08 Å
O ×2 at 0.9362 0.1883 0.2695; neighbours 1 P at 1.57 Å, 1 Fe at 1.83 Å, 1 Cu at 2.35 Å
O ×2 at 0.1672 0.5933 0.9785; neighbours 1 P at 1.54 Å, 1 Fe at 1.79 Å
Volume 210.6 Å³ per formula unit, formation energy -818 kcal/mol

### CuFe3P4O16
Space group Pm (No. 6), 24 atoms in the conventional cell
Cell: a = 4.801 Å, b = 5.824 Å, c = 9.816 Å, β = 92.46 °
Fe ×1 at 0.5445 0.0000 0.7776; neighbours 6 O at 1.89–2.13 Å
Fe ×1 at 0.4500 0.5000 0.2128; neighbours 6 O at 1.95–2.15 Å
Fe ×1 at 0.0429 0.5000 0.7264; neighbours 6 O at 1.89–2.12 Å
Cu ×1 at 0.8680 0.0000 0.3030; neighbours 4 O at 1.79–1.84 Å
P ×1 at 0.9296 0.5000 0.4004; neighbours 4 O at 1.49–1.57 Å
P ×1 at 0.6105 0.5000 0.9046; neighbours 4 O at 1.50–1.57 Å
P ×1 at 0.3938 0.0000 0.1005; neighbours 4 O at 1.52–1.56 Å
P ×1 at 0.0776 0.0000 0.5988; neighbours 4 O at 1.51–1.56 Å
O ×1 at 0.8616 0.5000 0.5493; neighbours 1 P at 1.51 Å, 1 Fe at 1.91 Å
O ×2 at 0.7655 0.6970 0.3231; neighbours 1 P at 1.57 Å, 1 Cu at 1.84 Å, 1 Fe at 2.15 Å
O ×1 at 0.7693 0.0000 0.6209; neighbours 1 P at 1.51 Å, 1 Fe at 1.92 Å
O ×1 at 0.7149 0.0000 0.1330; neighbours 1 P at 1.56 Å, 1 Cu at 1.79 Å
O ×2 at 0.7508 0.7034 0.8284; neighbours 1 P at 1.57 Å, 2 Fe at 2.04–2.12 Å
O ×1 at 0.6821 0.5000 0.0550; neighbours 1 P at 1.50 Å, 1 Fe at 1.95 Å
O ×1 at 0.3666 0.0000 0.9455; neighbours 1 P at 1.52 Å, 1 Fe at 1.89 Å
O ×2 at 0.2640 0.2136 0.1615; neighbours 1 P at 1.53 Å, 1 Fe at 1.95 Å
O ×1 at 0.2980 0.5000 0.8784; neighbours 1 P at 1.51 Å, 1 Fe at 1.89 Å
O ×1 at 0.2355 0.5000 0.3784; neighbours 1 P at 1.49 Å, 1 Fe at 1.96 Å
O ×2 at 0.2353 0.2025 0.6717; neighbours 1 P at 1.56 Å, 2 Fe at 2.05–2.13 Å
O ×1 at 0.1239 0.0000 0.4459; neighbours 1 P at 1.53 Å, 1 Cu at 1.82 Å
Volume 274.2 Å³ per formula unit, formation energy -1135 kcal/mol